## Relaxed crystal structure (computed, ±0.7 kcal/mol per atom)

### MgHo2S4
Space group Pca2_1 (No. 29), 56 atoms in the conventional cell
Cell: a = 12.552 Å, b = 7.474 Å, c = 12.637 Å
Ho ×4 at 0.6097 0.8806 0.3148
Ho ×4 at 0.6286 0.3802 0.6745
Ho ×4 at 0.6323 0.6249 0.0075
Ho ×4 at 0.6335 0.1250 0.0097
Mg ×4 at 0.6075 0.3747 0.3100
Mg ×4 at 0.6267 0.8736 0.6781
S ×4 at 0.5123 0.8772 0.1225
S ×4 at 0.5334 0.3761 0.8692
S ×4 at 0.5188 0.3716 0.1294
S ×4 at 0.5410 0.8717 0.8630
S ×4 at 0.7135 0.8744 0.4971
S ×4 at 0.7133 0.3755 0.4807
S ×4 at 0.7319 0.1258 0.2233
S ×4 at 0.7298 0.6278 0.2231
Volume 148.2 Å³ per formula unit, formation energy -355 kcal/mol

* * *

## Relaxed crystal structures (±5 kJ/mol per atom)

MgHo2S4
Space group Pnma (No. 62), 28 atoms in the conventional cell
Cell: a = 12.536 Å, b = 3.812 Å, c = 13.164 Å
Ho ×4 at 0.1183 0.7500 0.0764; neighbours 6 S at 2.67–2.78 Å
Ho ×4 at 0.1368 0.7500 0.7057; neighbours 6 S at 2.63–2.80 Å
Mg ×4 at 0.1129 0.2500 0.4505; neighbours 5 S at 2.54–2.62 Å
S ×4 at 0.0092 0.2500 0.6164; neighbours 3 Mg at 2.54–2.60 Å, 2 Ho at 2.75 Å
S ×4 at 0.0266 0.7500 0.8838; neighbours 4 Ho at 2.69–2.78 Å
S ×4 at 0.2266 0.7500 0.2509; neighbours 3 Ho at 2.63–2.67 Å
S ×4 at 0.2617 0.2500 0.0161; neighbours 2 Mg at 2.62 Å, 3 Ho at 2.74–2.80 Å
Volume 157.3 Å³ per formula unit, formation energy -1439 kJ/mol

Mg2HoSc
Space group Fm-3m (No. 225), 16 atoms in the conventional cell
Cell: a = 7.332 Å
Ho ×4 at 0.0000 0.0000 0.5000; neighbours 8 Mg at 3.17 Å, 6 Sc at 3.67 Å
Mg ×8 at 0.7500 0.7500 0.2500; neighbours 4 Sc at 3.17 Å, 4 Ho at 3.17 Å
Sc ×4 at 0.0000 0.0000 0.0000; neighbours 8 Mg at 3.17 Å, 6 Ho at 3.67 Å
Volume 98.5 Å³ per formula unit, formation energy -26 kJ/mol

MgHo2Se4
Space group Fd-3m (No. 227), 56 atoms in the conventional cell, origin choice 2
Cell: a = 11.544 Å
Ho ×16 at 0.5000 0.2500 0.7500; neighbours 6 Se at 2.83 Å
Mg ×8 at 0.1250 0.6250 0.1250; neighbours 4 Se at 2.59 Å
Se ×32 at 0.2546 0.4954 0.9954; neighbours 1 Mg at 2.59 Å, 3 Ho at 2.83 Å
Volume 192.3 Å³ per formula unit, formation energy -1334 kJ/mol